## Crystal structures of Ge7N2O15 (calculated, machine-learned potential, ±7 meV/atom)

a) C2/c, 358.1 Å³ per formula unit, energy above the lowest 3 meV/atom; a = 13.556 Å, b = 7.207 Å, c = 14.948 Å, β = 101.2 °
   Ge: 4 to 6 O at 1.71–2.17 Å
   N: 1 O at 1.35 Å
   O: 2 Ge at 1.71–2.17 Å, 0 to 1 N at 1.35 Å

b) C2/c, 363.1 Å³ per formula unit, energy above the lowest 0 meV/atom; a = 13.509 Å, b = 7.228 Å, c = 14.907 Å, β = 93.9 °
   Ge: 4 O at 1.70–1.84 Å, 0 to 2 N at 2.22 Å
   N: 1 O at 1.27 Å, 1 Ge at 2.22 Å
   O: 1 to 2 Ge at 1.70–1.84 Å, 0 to 1 N at 1.27 Å


## Mixtures of solids and their lowest-energy products at 0 K

Ge3N4 + Zr3N4: no products of lower energy found

4 Tb2O3 + 12 MnO2 = O2 + 2 Tb2Mn2O7 + 4 TbMn2O5
Formation energies (kcal/mol): Tb2O3 -444.44; MnO2 -126.74; O2 0.00; Tb2Mn2O7 -728.62; TbMn2O5 -492.06.
ΔE = 1×(0.00) + 2×(-728.62) + 4×(-492.06) − 4×(-444.44) − 12×(-126.74) ≈ -127 ± 18 kcal/mol

3 GeS + 2 Ho = 3 Ge + Ho2S3
Formation energies (kcal/mol): GeS -14; Ho 0; Ge 0; Ho2S3 -276.
ΔE = 3×(0) + 1×(-276) − 3×(-14) − 2×(0) = -234 ± 6 kcal/mol

HfO2 + Pu: no products of lower energy found

AuCl3 + Fe = Au + FeCl3
Formation energies (kcal/mol): AuCl3 -29; Fe 0; Au 0; FeCl3 -98.
ΔE = 1×(0) + 1×(-98) − 1×(-29) − 1×(0) = -69 ± 2 kcal/mol

Ga2O3 + 2 Lu = 2 Ga + Lu2O3
Formation energies (kcal/mol): Ga2O3 -262.6; Lu 0.0; Ga 0.0; Lu2O3 -458.3.
ΔE = 2×(0.0) + 1×(-458.3) − 1×(-262.6) − 2×(0.0) ≈ -196 ± 3 kcal/mol

MnF2 + Ba = Mn + BaF2
Formation energies (kcal/mol): MnF2 -207; Ba 0; Mn 0; BaF2 -290.
ΔE = 1×(0) + 1×(-290) − 1×(-207) − 1×(0) = -83 ± 1.8 kcal/mol

Cs2Se + IrSe2 = Ir + Cs2Se3
Formation energies (kcal/mol): Cs2Se -89; IrSe2 -27; Ir 0; Cs2Se3 -117.
ΔE = 1×(0) + 1×(-117) − 1×(-89) − 1×(-27) = -1 ± 5 kcal/mol

3 GeSe2 + 4 Ce = 3 Ge + 2 Ce2Se3
Formation energies (kcal/mol): GeSe2 -22; Ce 0; Ge 0; Ce2Se3 -259.
ΔE = 3×(0) + 2×(-259) − 3×(-22) − 4×(0) = -452 ± 11 kcal/mol

2 TiI4 + Co = CoI2 + 2 TiI3
Formation energies (kcal/mol): TiI4 -92.7; Co 0.0; CoI2 -20.8; TiI3 -86.2.
ΔE = 1×(-20.8) + 2×(-86.2) − 2×(-92.7) − 1×(0.0) ≈ -8 ± 5 kcal/mol


Ge3N4 + CeN: no products of lower energy found

2 SnI2 + Zr -> 2 Sn + ZrI4
Formation energies (eV): SnI2 -1.5551; Zr 0.0000; Sn 0.0000; ZrI4 -5.1650.
ΔE = 2×(0.0000) + 1×(-5.1650) − 2×(-1.5551) − 1×(0.0000) ≈ -2.05 ± 0.14 eV

CeBr3 + BaBr2: no products of lower energy found

TaI5 + PrI3: no products of lower energy found


Ge3N4 + Mg3N2 → 3 MgGeN2   -296 ± 40 kJ/mol
SmBr3 + Cr: no products of lower energy found
Gd2O3 + Cr2O3 → 2 GdCrO3   -90 ± 16 kJ/mol
Pm2S3 + 3 GeS → 2 Ge + GeS2 + 2 PmS2   -22 ± 40 kJ/mol


## Median bond lengths in relaxed crystals

| bond | neighbours | average length, median (Å) | average length, middle 80% (Å) | crystals | example |
| --- | --- | --- | --- | --- | --- |
| Ge(II)–N | 3 | 2.03 | 1.97–2.13 | 7 | CaGe2N2 |


## Mixtures of solids and their lowest-energy products at 0 K

Ge3N4 + PmN: no products of lower energy found

Tl2Te + Rb2Te: no products of lower energy found

TmBr3 + ThBr4: no products of lower energy found


## Isostructural QGeN2, Q = Fe, Co, Ni and Cu, Pbca (No. 61) (±0.05 eV/atom)

compound,a (Å),b (Å),c (Å),Q–N distance (Å),formation energy from the elements (eV/atom)
FeGeN2,5.258,10.523,13.487,2.00,-0.023
CoGeN2,5.231,10.511,13.319,1.98,0.034
NiGeN2,5.162,10.490,13.281,1.98,0.086
CuGeN2,5.191,10.388,13.306,1.95,0.230


## Crystal structures of SiGeN2 (±0.6 kcal/mol)

1) Pbca, 46.9 Å³ per formula unit, energy above the lowest 5.6 kcal/mol; a = 4.823 Å, b = 10.705 Å, c = 14.520 Å
   Si (0.688, 0.489, 0.189): 4 N at 1.71–1.76 Å
   Si (0.835, 0.749, 0.061): 4 N at 1.72–1.77 Å, 1 Ge at 2.66 Å
   Ge (0.686, 0.462, 0.426): 3 N at 2.01–2.13 Å
   Ge (0.921, 0.734, 0.319): 3 N at 1.99–2.24 Å, 1 Si at 2.66 Å
   N (0.664, 0.977, 0.297): 2 Si at 1.71 Å, 1 Ge at 2.01 Å
   N (0.690, 0.774, 0.450): 2 Si at 1.74–1.77 Å, 2 Ge at 2.13–2.24 Å
   N (0.665, 0.872, 0.120): 2 Si at 1.76 Å, 2 Ge at 2.06–2.08 Å
   N (0.725, 0.629, 0.130): 2 Si at 1.72 Å, 1 Ge at 1.99 Å

2) P2_1/c, 51.3 Å³ per formula unit, energy above the lowest 0.0 kcal/mol; a = 7.090 Å, b = 5.861 Å, c = 5.093 Å, β = 104.1 °
   Si (0.118, 0.362, 0.638): 4 N at 1.69–1.81 Å, 1 Si at 2.50 Å
   Ge (0.315, 0.883, 0.703): 3 N at 1.94–2.11 Å
   N (0.144, 0.878, 0.975): 2 Si at 1.76–1.81 Å, 2 Ge at 2.05–2.11 Å
   N (0.193, 0.363, 0.980): 2 Si at 1.69 Å, 1 Ge at 1.94 Å


## Crystal structures of SiGeN2O (±3 kJ/mol)

1) Cm, 62.9 Å³ per formula unit, relative energy 0.7 kJ/mol
   Si: 1 O at 1.62 Å, 3 N at 1.71–1.74 Å
   Ge: 1 O at 1.75 Å, 3 N at 1.81 Å
   N: 1 Si at 1.71 Å, 2 Ge at 1.81 Å
   N: 2 Si at 1.73 Å, 1 Ge at 1.83 Å
   O: 2 Ge at 1.75 Å
   O: 2 Si at 1.62 Å
2) P2_1, 63.3 Å³ per formula unit, relative energy 0.0 kJ/mol
   Si: 1 O at 1.62 Å, 3 N at 1.72 Å
   Ge: 1 O at 1.75 Å, 3 N at 1.81–1.83 Å
   N: 1 Si at 1.72 Å, 2 Ge at 1.81 Å
   N: 2 Si at 1.72 Å, 1 Ge at 1.83 Å
   O: 1 Si at 1.62 Å, 1 Ge at 1.75 Å


## Crystal structures of GeN2F6 (±1.4 kcal/mol)

A) P1, 167.8 Å³ per formula unit, relative energy 27.2 kcal/mol; a = 4.637 Å, b = 5.895 Å, c = 12.877 Å, α = 93.6 °, β = 93.2 °, γ = 106.6 °
   Ge: 4 F at 1.67 Å
   N: 0 to 1 N at 1.10 Å, 0 to 2 F at 1.31–1.35 Å
   F: 0 to 1 Ge at 1.67 Å, 0 to 1 N at 1.31–1.35 Å
B) P1, 133.4 Å³ per formula unit, relative energy 0.0 kcal/mol; a = 4.243 Å, b = 4.261 Å, c = 7.687 Å, α = 86.8 °, β = 74.1 °, γ = 89.7 °
   Ge: 4 F at 1.68 Å
   N: 1 N at 1.23 Å, 1 F at 1.38 Å
   F: 0 to 1 N at 1.38 Å, 0 to 1 Ge at 1.68 Å
C) P1, 163.6 Å³ per formula unit, relative energy 97.4 kcal/mol; a = 4.625 Å, b = 5.907 Å, c = 6.646 Å, α = 115.3 °, β = 93.2 °, γ = 92.1 °
   Ge: 4 F at 1.67 Å
   N: 1 F at 1.31 Å
   F: 0 to 1 N at 1.31 Å, 0 to 1 Ge at 1.67 Å